# Relaxed crystal structures (computed, machine-learned potential, ±5 kJ/mol per atom)

### Ca3AsI3
Space group I4_132 (No. 214), 56 atoms in the conventional cell
Cell: a = 12.345 Å
Ca ×24 at 0.6250 0.6104 0.8604
As ×8 at 0.6250 0.6250 0.6250
I ×24 at 0.1250 0.6202 0.6298
Volume 235.2 Å³ per formula unit, formation energy −1170 kJ/mol
Same arrangement of atoms: Ca3PI3, Y3BCl3, Tb3BBr3, Ba3SbI3

### Ca4Ir8As7
Space group P2_1/m (No. 11), 38 atoms in the conventional cell
Cell: a = 12.928 Å, b = 4.063 Å, c = 13.413 Å, β = 98.06 °
Ca ×2 at 0.6006 0.2500 0.7016
Ca ×2 at 0.7890 0.2500 0.3959
Ca ×2 at 0.0153 0.2500 0.2092
Ca ×2 at 0.7137 0.2500 0.0670
As ×2 at 0.5616 0.2500 0.3997
As ×2 at 0.8089 0.2500 0.8114
As ×2 at 0.1084 0.2500 0.9330
As ×2 at 0.3488 0.2500 0.7782
As ×2 at 0.7554 0.7500 0.5820
As ×2 at 0.5967 0.7500 0.9148
As ×2 at 0.9689 0.7500 0.3711
Ir ×2 at 0.4862 0.2500 0.9268
Ir ×2 at 0.1663 0.2500 0.7702
Ir ×2 at 0.0553 0.2500 0.4517
Ir ×2 at 0.5534 0.2500 0.2198
Ir ×2 at 0.9253 0.2500 0.9719
Ir ×2 at 0.4205 0.2500 0.5005
Ir ×2 at 0.2205 0.2500 0.0986
Ir ×2 at 0.8423 0.2500 0.6397
Volume 348.8 Å³ per formula unit, formation energy −1143 kJ/mol

### KCaAsO12
Space group P1 (No. 1), 15 atoms in the conventional cell
Cell: a = 6.036 Å, b = 6.129 Å, c = 8.396 Å, α = 103.57 °, β = 95.90 °, γ = 118.44 °
K ×1 at 0.4680 0.3260 0.2343
Ca ×1 at 0.0398 0.5134 0.0238
As ×1 at 0.7386 0.9226 0.0926
O ×1 at 0.0907 0.1633 0.9427
O ×1 at 0.8023 0.0457 0.9243
O ×1 at 0.7750 0.6698 0.0773
O ×1 at 0.9733 0.1731 0.2696
O ×1 at 0.3506 0.2424 0.5686
O ×1 at 0.4706 0.3430 0.7151
O ×1 at 0.9555 0.4050 0.2611
O ×1 at 0.4444 0.8650 0.1011
O ×1 at 0.7388 0.8199 0.5310
O ×1 at 0.2284 0.7407 0.6723
O ×1 at 0.7277 0.0159 0.5627
O ×1 at 0.0420 0.6003 0.7157
Volume 257.0 Å³ per formula unit, formation energy −1313 kJ/mol

### KCaAsO12
Space group P1 (No. 1), 15 atoms in the conventional cell
Cell: a = 5.656 Å, b = 5.825 Å, c = 9.595 Å, α = 75.51 °, β = 89.87 °, γ = 62.04 °
K ×1 at 0.3431 0.5920 0.8804
Ca ×1 at 0.7575 0.8381 0.0994
As ×1 at 0.0222 0.1739 0.0419
O ×1 at 0.3326 0.1387 0.0260
O ×1 at 0.9991 0.9936 0.2030
O ×1 at 0.8074 0.5082 0.0097
O ×1 at 0.9258 0.0531 0.9222
O ×1 at 0.6921 0.5094 0.4910
O ×1 at 0.6039 0.6720 0.3730
O ×1 at 0.4969 0.0147 0.7106
O ×1 at 0.3598 0.2573 0.6700
O ×1 at 0.1233 0.8893 0.5609
O ×1 at 0.1759 0.3752 0.3258
O ×1 at 0.9444 0.8579 0.5166
O ×1 at 0.4160 0.2806 0.3233
Volume 267.9 Å³ per formula unit, formation energy −1504 kJ/mol

### LiCaAs
Space group F-43m (No. 216), 12 atoms in the conventional cell
Cell: a = 6.632 Å
Li ×4 at 0.7500 0.2500 0.2500
Ca ×4 at 0.7500 0.7500 0.2500
As ×4 at 0.0000 0.0000 0.0000
Volume 72.9 Å³ per formula unit, formation energy −315 kJ/mol
Same arrangement of atoms: NbCoSn, VRuTe, KBaSb, AuCdSn

### LiCaAs
Space group Pnma (No. 62), 12 atoms in the conventional cell
Cell: a = 7.203 Å, b = 4.292 Å, c = 7.854 Å
Li ×4 at 0.1486 0.7500 0.9312
Ca ×4 at 0.0140 0.7500 0.3025
As ×4 at 0.2686 0.7500 0.6025
Volume 60.7 Å³ per formula unit, formation energy −346 kJ/mol